# Relaxed crystal structures (calculated, from a machine-learned potential, ±0.05 eV per atom)

NiH15IO12
Space group Pc (No. 7), 58 atoms in the conventional cell
Cell: a = 5.369 Å, b = 10.515 Å, c = 10.404 Å, β = 119.01 °
Ni ×2 at 0.5013 0.1769 0.5806
H ×2 at 0.9450 0.1628 0.1450
H ×2 at 0.3389 0.0660 0.3406
H ×2 at 0.7367 0.0196 0.2829
H ×2 at 0.7789 0.3390 0.4544
H ×2 at 0.1469 0.9826 0.0874
H ×2 at 0.6703 0.2916 0.7944
H ×2 at 0.9043 0.8896 0.3316
H ×2 at 0.0763 0.3295 0.3864
H ×2 at 0.7520 0.5276 0.8880
H ×2 at 0.4899 0.0344 0.9700
H ×2 at 0.9398 0.2908 0.6905
H ×2 at 0.1068 0.5085 0.2200
H ×2 at 0.3764 0.3851 0.4524
H ×2 at 0.2171 0.4483 0.7200
H ×2 at 0.0279 0.8420 0.0737
I ×2 at 0.3095 0.2782 0.1014
O ×2 at 0.7623 0.3834 0.3664
O ×2 at 0.5024 0.0512 0.4379
O ×2 at 0.1447 0.8991 0.0456
O ×2 at 0.2714 0.3077 0.4079
O ×2 at 0.8254 0.2523 0.5951
O ×2 at 0.1281 0.1349 0.1546
O ×2 at 0.0713 0.2575 0.9097
O ×2 at 0.5879 0.8298 0.6307
O ×2 at 0.7175 0.3874 0.0048
O ×2 at 0.7890 0.9447 0.2480
O ×2 at 0.4839 0.2891 0.7073
O ×2 at 0.5193 0.4307 0.0319
Volume 256.8 Å³ per formula unit, formation energy -22.97 eV per formula unit

LiDy6B3O14
Space group P2_1/c (No. 14), 96 atoms in the conventional cell
Cell: a = 8.348 Å, b = 15.468 Å, c = 11.916 Å, β = 132.45 °
Li ×4 at 0.1048 0.6099 0.4341
Dy ×4 at 0.4461 0.8222 0.3045
Dy ×4 at 0.0148 0.3255 0.0539
Dy ×4 at 0.1560 0.3572 0.4262
Dy ×4 at 0.3340 0.5133 0.2831
Dy ×4 at 0.7622 0.5043 0.0621
Dy ×4 at 0.5861 0.6659 0.1645
B ×4 at 0.4591 0.8275 0.0275
B ×4 at 0.2097 0.9987 0.1451
B ×4 at 0.0415 0.6926 0.2229
O ×4 at 0.1136 0.7510 0.1768
O ×4 at 0.3055 0.4679 0.5945
O ×4 at 0.0627 0.4202 0.2202
O ×4 at 0.1432 0.9140 0.1158
O ×4 at 0.4854 0.9123 0.0110
O ×4 at 0.3604 0.7973 0.0762
O ×4 at 0.1810 0.4491 0.7228
O ×4 at 0.2970 0.5987 0.1051
O ×4 at 0.4711 0.9107 0.4625
O ×4 at 0.2869 0.4145 0.1243
O ×4 at 0.2775 0.2315 0.1233
O ×4 at 0.0507 0.2233 0.2234
O ×4 at 0.0532 0.6062 0.2031
O ×4 at 0.5527 0.7667 0.0025
Volume 283.8 Å³ per formula unit, formation energy -84.06 eV per formula unit

LiPu2TeO2
Space group Amm2 (No. 38), 12 atoms in the conventional cell
Cell: a = 4.222 Å, b = 4.086 Å, c = 13.102 Å
Li ×2 at 0.0000 0.0000 0.0819
Pu ×2 at 0.0000 0.0000 0.3481
Pu ×2 at 0.5000 0.5000 0.1781
Te ×2 at 0.5000 0.5000 0.4759
O ×2 at 0.5000 0.0000 0.2583
O ×2 at 0.0000 0.5000 0.2522
Volume 113.0 Å³ per formula unit, formation energy -14.11 eV per formula unit